Cs2AYX6 (Fm-3m), volume per formula unit in Å³ (calculated, ±2%)

| A \ X | F | Cl | Br | I |
| --- | --- | --- | --- | --- |
| Li | 167.1 | 277.5 |  | 410.0 |
| Na | 180.9 | 299.9 | 350.4 | 438.3 |
| Rb | 220.0 | 358.9 | 414.5 | 509.6 |